Y5Ni2Te2 polymorphs (calculated, ±6 kJ/mol)

a) Cmcm, 219.4 Å³ per formula unit, energy above the lowest 0.0 kJ/mol
   Y: 2 to 3 Ni at 2.84–3.11 Å, 2 to 4 Te at 3.11–3.29 Å, 9 to 10 Y at 3.51–4.43 Å
   Ni: 2 Ni at 2.46 Å, 7 Y at 2.84–3.11 Å
   Te: 8 Y at 3.11–3.29 Å
b) Pnma, 225.6 Å³ per formula unit, energy above the lowest 2.7 kJ/mol
   Y: 2 to 3 Ni at 2.71–3.13 Å, 3 Te at 3.09–3.43 Å, 9 to 11 Y at 3.48–4.64 Å
   Ni: 2 Ni at 2.70 Å, 7 Y at 2.71–3.13 Å
   Te: 7 to 8 Y at 3.09–3.43 Å